# Relaxed crystal structure (computed, machine-learned potential, ±0.05 eV per atom)

### Rb2Mg
Space group C2/m (No. 12), 12 atoms in the conventional cell
Cell: a = 19.032 Å, b = 4.436 Å, c = 8.913 Å, β = 105.43 °
Rb ×4 at 0.3822 0.5000 0.9353; neighbours 4 Mg at 4.22–4.24 Å, 7 Rb at 4.32–5.05 Å
Rb ×4 at 0.3431 0.5000 0.4025; neighbours 4 Mg at 3.96 Å, 8 Rb at 4.42–5.05 Å
Mg ×4 at 0.4975 0.0000 0.6759; neighbours 1 Mg at 3.16 Å, 8 Rb at 3.96–4.24 Å
Volume 181.4 Å³ per formula unit, formation energy 0.54 eV per formula unit

---

# Relaxed crystal structures (±1.2 kcal/mol per atom)

### Rb3Mg
Space group Immm (No. 71), 8 atoms in the conventional cell
Cell: a = 5.061 Å, b = 7.094 Å, c = 14.619 Å
Rb ×4; neighbours 2 Mg at 4.00 Å, 10 Rb at 4.49–5.06 Å
Rb ×2; neighbours 4 Mg at 4.36 Å, 10 Rb at 4.71–5.06 Å
Mg ×2; neighbours 8 Rb at 4.00–4.36 Å
Volume 262.4 Å³ per formula unit, formation energy 15 kcal/mol

### RbMg149
Space group P-6m2 (No. 187), 150 atoms in the conventional cell
Cell: a = 15.940 Å, c = 15.613 Å
Rb ×1; neighbours 18 Mg at 3.37–4.46 Å
Mg ×3; neighbours 12 Mg at 3.16–3.19 Å
Mg ×3; neighbours 12 Mg at 3.15–3.22 Å
Mg ×6; neighbours 11 Mg at 3.06–3.42 Å, 1 Rb at 3.37 Å
Mg ×6; neighbours 12 Mg at 3.06–3.22 Å
Mg ×3; neighbours 12 Mg at 3.12–3.21 Å
Mg ×3; neighbours 12 Mg at 3.14–3.21 Å
Mg ×6; neighbours 12 Mg at 3.15–3.23 Å, 1 Rb at 4.46 Å
Mg ×2; neighbours 12 Mg at 3.18–3.20 Å
Mg ×12; neighbours 12 Mg at 3.17–3.22 Å
Mg ×6; neighbours 12 Mg at 3.17–3.19 Å
Mg ×6; neighbours 12 Mg at 3.15–3.21 Å
Mg ×12; neighbours 12 Mg at 3.13–3.22 Å
Mg ×6; neighbours 11 Mg at 3.09–3.38 Å, 1 Rb at 3.37 Å
Mg ×6; neighbours 12 Mg at 3.17–3.23 Å
Mg ×6; neighbours 12 Mg at 3.18 Å
Mg ×6; neighbours 12 Mg at 3.18 Å
Mg ×6; neighbours 12 Mg at 3.17–3.20 Å
Mg ×12; neighbours 12 Mg at 3.17–3.20 Å
Mg ×2; neighbours 12 Mg at 3.15–3.21 Å
Mg ×12; neighbours 12 Mg at 3.09–3.23 Å
Mg ×3; neighbours 12 Mg at 3.17–3.20 Å
Mg ×3; neighbours 12 Mg at 3.16–3.20 Å
Mg ×6; neighbours 12 Mg at 3.18–3.19 Å
Mg ×1; neighbours 12 Mg at 3.18 Å
Mg ×6; neighbours 12 Mg at 3.15–3.20 Å
Mg ×3; neighbours 12 Mg at 3.17–3.19 Å
Mg ×3; neighbours 12 Mg at 3.18 Å
Volume 3435.4 Å³ per formula unit, formation energy 46 kcal/mol

### Rb3Mg
Space group P6_3/mmc (No. 194), 8 atoms in the conventional cell
Cell: a = 9.019 Å, c = 7.072 Å
Rb ×6; neighbours 8 Rb at 4.26–4.76 Å, 4 Mg at 4.31–4.51 Å
Mg ×2; neighbours 12 Rb at 4.31–4.51 Å
Volume 249.1 Å³ per formula unit, formation energy 15 kcal/mol
Same arrangement of atoms: Na3Yb, MgPb3, TbPm3, BaLa3